# Relaxed crystal structure (computed, ±0.03 eV per atom)

### NbN2Se2SClF6
Space group P2_1/c (No. 14), 52 atoms in the conventional cell
Cell: a = 10.359 Å, b = 8.088 Å, c = 13.089 Å, β = 119.91 °
Nb ×4 at 0.7291 0.1857 0.8186
Se ×4 at 0.1983 0.1817 0.4779
Se ×4 at 0.1749 0.0913 0.8549
S ×4 at 0.4516 0.2316 0.4456
N ×4 at 0.3576 0.1106 0.8789
N ×4 at 0.6250 0.6228 0.0036
Cl ×4 at 0.9610 0.8011 0.3239
F ×4 at 0.0589 0.6455 0.6037
F ×4 at 0.4743 0.7679 0.2538
F ×4 at 0.3016 0.4699 0.7422
F ×4 at 0.7362 0.2638 0.6857
F ×4 at 0.2751 0.6045 0.5464
F ×4 at 0.7771 0.3993 0.8872
Volume 237.7 Å³ per formula unit, formation energy -19.40 eV per formula unit